## Relaxed crystal structure (computed, ±0.03 eV per atom)

### MgBi2Sb2O8
Space group P1 (No. 1), 13 atoms in the conventional cell
Cell: a = 5.301 Å, b = 6.280 Å, c = 6.547 Å, α = 74.79 °, β = 68.63 °, γ = 68.36 °
Mg ×1 at 0.7841 0.0989 0.3711; neighbours 5 O at 2.03–2.22 Å
Bi ×1 at 0.5236 0.6718 0.2325; neighbours 6 O at 2.11–2.88 Å
Bi ×1 at 0.3229 0.3546 0.9200; neighbours 5 O at 2.07–2.90 Å
Sb ×1 at 0.0275 0.9336 0.8650; neighbours 3 O at 1.94–1.98 Å
Sb ×1 at 0.9846 0.4749 0.5137; neighbours 6 O at 1.92–2.05 Å
O ×1 at 0.9853 0.3806 0.2389; neighbours 1 Sb at 2.03 Å, 2 Bi at 2.20–2.46 Å, 1 Mg at 2.22 Å
O ×1 at 0.3129 0.0324 0.9057; neighbours 1 Sb at 1.95 Å, 2 Bi at 2.07–2.88 Å
O ×1 at 0.9424 0.4855 0.8146; neighbours 1 Sb at 1.92 Å, 1 Bi at 2.17 Å
O ×1 at 0.7001 0.0573 0.1074; neighbours 1 Sb at 1.94 Å, 1 Mg at 2.03 Å, 2 Bi at 2.61–2.74 Å
O ×1 at 0.8884 0.1695 0.6301; neighbours 2 Sb at 1.98–2.05 Å, 1 Mg at 2.15 Å, 1 Bi at 2.90 Å
O ×1 at 0.4027 0.3506 0.4276; neighbours 1 Sb at 1.97 Å, 1 Mg at 2.03 Å, 1 Bi at 2.26 Å
O ×1 at 0.0672 0.7765 0.3781; neighbours 1 Sb at 2.00 Å, 1 Mg at 2.03 Å, 1 Bi at 2.16 Å
O ×1 at 0.5883 0.6660 0.5331; neighbours 1 Sb at 1.97 Å, 1 Bi at 2.11 Å
Volume 186.6 Å³ per formula unit, formation energy -21.06 eV per formula unit